Crystal structures (computed, from a machine-learned potential, ±1.2 kcal/mol per atom)

### ZrAs2O10
Space group P2_1 (No. 4), 26 atoms in the conventional cell
Cell: a = 5.549 Å, b = 6.791 Å, c = 10.840 Å, β = 99.38 °
Zr ×2 at 0.1775 0.7876 0.8501; neighbours 6 O at 2.02–2.14 Å
As ×2 at 0.7363 0.7853 0.0657; neighbours 4 O at 1.66 Å
As ×2 at 0.6302 0.6711 0.6601; neighbours 4 O at 1.64–1.75 Å
O ×2 at 0.8956 0.7821 0.9472; neighbours 1 As at 1.67 Å, 1 Zr at 2.02 Å
O ×2 at 0.8110 0.5884 0.1556; neighbours 1 As at 1.67 Å, 1 Zr at 2.04 Å
O ×2 at 0.8055 0.9839 0.1541; neighbours 1 As at 1.66 Å, 1 Zr at 2.07 Å
O ×2 at 0.4389 0.7836 0.0063; neighbours 1 As at 1.67 Å, 1 Zr at 2.04 Å
O ×2 at 0.9093 0.7624 0.6847; neighbours 1 As at 1.65 Å, 1 Zr at 2.14 Å
O ×2 at 0.4296 0.7954 0.7246; neighbours 1 As at 1.64 Å, 1 Zr at 2.10 Å
O ×2 at 0.6068 0.4197 0.6920; neighbours 1 As at 1.75 Å
O ×2 at 0.5392 0.6138 0.5050; neighbours 1 As at 1.72 Å
O ×2 at 0.1147 0.7902 0.3510; neighbours 1 O at 1.18 Å
O ×2 at 0.0488 0.8397 0.4443; neighbours 1 O at 1.18 Å
Volume 201.5 Å³ per formula unit, formation energy -424 kcal/mol

### OsAs2
Space group Pnnm (No. 58), 6 atoms in the conventional cell
Cell: a = 5.409 Å, b = 6.182 Å, c = 3.006 Å
As ×4 at 0.3305 0.3662 0.5000; neighbours 3 Os at 2.44–2.48 Å, 1 As at 2.47 Å
Os ×2 at 0.5000 0.0000 0.5000; neighbours 6 As at 2.44–2.48 Å, 2 Os at 3.01 Å
Volume 50.2 Å³ per formula unit, formation energy -20 kcal/mol

### AsP
Space group C2/m (No. 12), 8 atoms in the conventional cell
Cell: a = 10.640 Å, b = 3.490 Å, c = 4.433 Å, β = 91.42 °
As ×4 at 0.6121 0.0000 0.0901; neighbours 2 P at 2.36 Å, 1 As at 2.50 Å
P ×4 at 0.8989 0.0000 0.5534; neighbours 1 P at 2.21 Å, 2 As at 2.36 Å
Volume 41.1 Å³ per formula unit, formation energy 1 kcal/mol


BeAsO5
Space group Pca2_1 (No. 29), 28 atoms in the conventional cell
Cell: a = 8.368 Å, b = 4.634 Å, c = 8.636 Å
Be ×4 at 0.0741 0.3901 0.2938; neighbours 4 O at 1.56–1.70 Å
As ×4 at 0.0478 0.0900 0.9680; neighbours 4 O at 1.63–1.72 Å
O ×4 at 0.2452 0.5506 0.2300; neighbours 1 Be at 1.70 Å
O ×4 at 0.0372 0.3406 0.8302; neighbours 1 Be at 1.59 Å, 1 As at 1.67 Å
O ×4 at 0.2155 0.8834 0.9386; neighbours 1 As at 1.72 Å
O ×4 at 0.9092 0.8213 0.9449; neighbours 1 Be at 1.64 Å, 1 As at 1.71 Å
O ×4 at 0.0352 0.2154 0.1444; neighbours 1 Be at 1.56 Å, 1 As at 1.63 Å
Volume 83.7 Å³ per formula unit, formation energy -152 kcal/mol

---

BeRu2As
Space group C2/m (No. 12), 8 atoms in the conventional cell
Cell: a = 7.619 Å, b = 2.889 Å, c = 4.763 Å, β = 104.65 °
Be ×2 at 0.5000 0.5000 0.0000; neighbours 6 Ru at 2.34–2.55 Å
As ×2 at 0.5000 0.0000 0.5000; neighbours 6 Ru at 2.44–2.55 Å
Ru ×4 at 0.7335 0.0000 0.2323; neighbours 3 Be at 2.34–2.55 Å, 3 As at 2.44–2.55 Å, 6 Ru at 2.71–2.89 Å
Volume 50.7 Å³ per formula unit, formation energy -3 kcal/mol

---

BeSbAs2
Space group Fm-3m (No. 225), 16 atoms in the conventional cell
Cell: a = 6.675 Å
Be ×4 at 0.0000 0.0000 0.5000
Sb ×4 at 0.0000 0.0000 0.0000; neighbours 8 As at 2.89 Å
As ×8 at 0.7500 0.7500 0.2500; neighbours 4 Sb at 2.89 Å
Volume 74.4 Å³ per formula unit, formation energy 59 kcal/mol

---

BeSnAs2
Space group I-42d (No. 122), 16 atoms in the conventional cell
Cell: a = 5.565 Å, c = 11.204 Å
Be ×4 at 0.0000 0.0000 0.5000; neighbours 4 As at 2.26 Å
Sn ×4 at 0.5000 0.0000 0.7500; neighbours 4 As at 2.60 Å
As ×8 at 0.8029 0.7500 0.6250; neighbours 2 Be at 2.26 Å, 2 Sn at 2.60 Å
Volume 86.7 Å³ per formula unit, formation energy -26 kcal/mol

---

Hg9Bi2As4Br12
Space group P4_3 (No. 78), 108 atoms in the conventional cell
Cell: a = 10.808 Å, c = 28.279 Å
Hg ×4 at 0.8296 0.5327 0.0013; neighbours 2 As at 2.46 Å, 3 Br at 3.17–3.46 Å
Hg ×4 at 0.8895 0.2009 0.9498; neighbours 2 As at 2.48 Å, 3 Br at 3.18–3.32 Å
Hg ×4 at 0.4252 0.2342 0.8831; neighbours 3 Br at 2.45–3.24 Å, 1 As at 2.46 Å
Hg ×4 at 0.5743 0.1662 0.6991; neighbours 2 As at 2.46 Å, 2 Br at 3.12–3.37 Å
Hg ×4 at 0.4522 0.3082 0.5707; neighbours 2 As at 2.47 Å, 3 Br at 3.23–3.43 Å
Hg ×4 at 0.0314 0.8958 0.8893; neighbours 1 As at 2.47 Å, 2 Br at 2.49–3.09 Å
Hg ×4 at 0.5082 0.5598 0.9433; neighbours 2 As at 2.48 Å, 3 Br at 3.14–3.27 Å
Hg ×4 at 0.7281 0.8669 0.9525; neighbours 2 As at 2.48 Å, 3 Br at 3.28–3.41 Å
Hg ×4 at 0.0343 0.2668 0.0739; neighbours 2 As at 2.47 Å, 2 Br at 3.12–3.28 Å
Bi ×4 at 0.7748 0.1376 0.5084; neighbours 6 Br at 2.68–3.29 Å
Bi ×4 at 0.5679 0.1897 0.0632; neighbours 6 Br at 2.77–2.98 Å
As ×4 at 0.3223 0.6546 0.7437; neighbours 4 Hg at 2.47–2.48 Å
As ×4 at 0.3490 0.4454 0.8973; neighbours 4 Hg at 2.46–2.49 Å
As ×4 at 0.6326 0.9859 0.7475; neighbours 4 Hg at 2.46–2.48 Å
As ×4 at 0.0161 0.1604 0.1513; neighbours 4 Hg at 2.47 Å
Br ×4 at 0.7945 0.1015 0.6019; neighbours 1 Bi at 2.68 Å
Br ×4 at 0.2326 0.7855 0.8957; neighbours 2 Hg at 2.49–3.43 Å, 1 Bi at 3.29 Å
Br ×4 at 0.0445 0.4825 0.7684; neighbours 2 Bi at 2.97 Å, 2 Hg at 3.29–3.38 Å
Br ×4 at 0.3896 0.2975 0.3492; neighbours 1 Bi at 2.80 Å, 2 Hg at 3.27–3.46 Å
Br ×4 at 0.6002 0.7077 0.2728; neighbours 1 Bi at 2.95 Å, 4 Hg at 3.12–3.27 Å
Br ×4 at 0.3888 0.7028 0.4696; neighbours 1 Bi at 2.93 Å, 3 Hg at 3.14–3.24 Å
Br ×4 at 0.9019 0.1691 0.7288; neighbours 1 Bi at 2.75 Å, 1 Hg at 3.32 Å
Br ×4 at 0.5873 0.0653 0.1486; neighbours 1 Bi at 2.77 Å, 2 Hg at 3.17–3.37 Å
Br ×4 at 0.0625 0.1998 0.2929; neighbours 1 Bi at 2.92 Å, 3 Hg at 3.09–3.41 Å
Br ×4 at 0.5212 0.9852 0.3756; neighbours 2 Hg at 2.45–3.12 Å
Br ×4 at 0.2910 0.6649 0.3377; neighbours 1 Bi at 2.83 Å, 1 Hg at 3.28 Å
Br ×4 at 0.0161 0.2114 0.5075; neighbours 1 Bi at 2.73 Å, 2 Hg at 3.23–3.28 Å
Volume 825.9 Å³ per formula unit, formation energy -276 kcal/mol

---

Li2BiCAsO7
Space group P-1 (No. 2), 24 atoms in the conventional cell
Cell: a = 5.027 Å, b = 7.057 Å, c = 9.458 Å, α = 83.03 °, β = 81.05 °, γ = 77.93 °
Li ×2 at 0.2904 0.0315 0.2091; neighbours 4 O at 1.94–2.04 Å
Li ×2 at 0.1670 0.4073 0.1684; neighbours 4 O at 1.91–1.99 Å
Bi ×2 at 0.8341 0.7271 0.3742; neighbours 5 O at 2.18–2.38 Å
As ×2 at 0.6778 0.2362 0.3619; neighbours 4 O at 1.66–1.71 Å
C ×2 at 0.8361 0.7726 0.0861; neighbours 3 O at 1.24–1.32 Å
O ×2 at 0.1920 0.2093 0.0435; neighbours 1 C at 1.24 Å, 2 Li at 1.91–1.94 Å
O ×2 at 0.0641 0.6957 0.1360; neighbours 1 C at 1.30 Å, 1 Li at 1.99 Å, 1 Bi at 2.38 Å
O ×2 at 0.6288 0.8288 0.1850; neighbours 1 C at 1.32 Å, 1 Li at 1.98 Å, 1 Bi at 2.18 Å
O ×2 at 0.9127 0.0330 0.3264; neighbours 1 As at 1.69 Å, 1 Li at 2.04 Å, 1 Bi at 2.26 Å
O ×2 at 0.8195 0.4286 0.2975; neighbours 1 As at 1.67 Å, 1 Li at 1.96 Å, 1 Bi at 2.33 Å
O ×2 at 0.3926 0.7657 0.4549; neighbours 1 As at 1.71 Å, 1 Bi at 2.20 Å
O ×2 at 0.3812 0.2421 0.3038; neighbours 1 As at 1.66 Å, 2 Li at 1.92–1.99 Å
Volume 161.4 Å³ per formula unit, formation energy -477 kcal/mol


Crystal structures (±0.03 eV per atom)

### AgAsS2
Space group R-3 (No. 148), 72 atoms in the conventional cell
Cell: a = 13.942 Å, c = 9.003 Å
Ag ×18 at 0.0826 0.3363 0.0130; neighbours 5 S at 2.59–3.09 Å
As ×18 at 0.2148 0.5042 0.3559; neighbours 3 S at 2.23–2.30 Å
S ×18 at 0.1756 0.6247 0.4803; neighbours 2 As at 2.29 Å, 2 Ag at 2.62–3.09 Å
S ×18 at 0.4433 0.0270 0.1683; neighbours 1 As at 2.23 Å, 3 Ag at 2.59–2.69 Å
Volume 84.2 Å³ per formula unit, formation energy -0.75 eV per formula unit

### CdAs4O16
Space group P-1 (No. 2), 21 atoms in the conventional cell
Cell: a = 6.022 Å, b = 6.178 Å, c = 7.817 Å, α = 86.93 °, β = 83.50 °, γ = 88.05 °
Cd ×1 at 0.0000 0.0000 0.0000; neighbours 6 O at 2.16–2.59 Å
As ×2 at 0.4452 0.8440 0.6855; neighbours 5 O at 1.64–1.93 Å
As ×2 at 0.9717 0.4921 0.2386; neighbours 4 O at 1.62–1.78 Å
O ×2 at 0.2626 0.0076 0.7875; neighbours 1 As at 1.64 Å, 1 Cd at 2.16 Å
O ×2 at 0.6674 0.0355 0.6156; neighbours 1 O at 1.46 Å, 1 As at 1.83 Å
O ×2 at 0.6395 0.6791 0.7983; neighbours 1 O at 1.47 Å, 1 As at 1.80 Å
O ×2 at 0.4285 0.7728 0.4699; neighbours 1 O at 1.46 Å, 1 As at 1.78 Å
O ×2 at 0.1304 0.2436 0.2268; neighbours 1 O at 1.47 Å, 1 As at 1.78 Å, 1 Cd at 2.59 Å
O ×2 at 0.7076 0.4219 0.2472; neighbours 2 As at 1.66–1.93 Å
O ×2 at 0.0767 0.6695 0.0948; neighbours 1 As at 1.62 Å, 1 Cd at 2.19 Å
O ×2 at 0.0248 0.5905 0.4361; neighbours 1 O at 1.47 Å, 1 As at 1.76 Å
Volume 288.4 Å³ per formula unit, formation energy -14.96 eV per formula unit